Crystal structures of Mn3GeC (computed, ±7 meV/atom)

a) I4/mcm, 57.2 Å³ per formula unit, energy above the lowest 0 meV/atom
   Mn: 2 C at 1.94 Å, 4 Ge at 2.46–3.12 Å, 9 Mn at 2.74–2.81 Å
   Mn: 2 C at 2.03 Å, 4 Ge at 2.65 Å, 8 Mn at 2.81 Å
   Ge: 12 Mn at 2.46–3.12 Å
   C: 6 Mn at 1.94–2.03 Å

b) Pm-3m, 56.6 Å³ per formula unit, energy above the lowest 49 meV/atom
   Mn: 2 C at 1.92 Å, 8 Mn at 2.71 Å, 4 Ge at 2.71 Å
   Ge: 12 Mn at 2.71 Å
   C: 6 Mn at 1.92 Å

---

Crystal structures of Mn3InC

1) Pm-3m, 64.7 Å³ per formula unit, energy above the lowest 0 meV/atom
   Mn: 2 C at 2.01 Å, 4 In at 2.84 Å, 8 Mn at 2.84 Å
   In: 12 Mn at 2.84 Å
   C: 6 Mn at 2.01 Å

2) Cm, 67.4 Å³ per formula unit, energy above the lowest 244 meV/atom
   Mn: 2 C at 1.99 Å, 8 Mn at 2.66–2.91 Å, 4 In at 2.83–2.97 Å
   Mn: 1 C at 2.01 Å, 3 In at 2.76–2.81 Å, 9 Mn at 2.83–2.96 Å
   Mn: 2 C at 1.95 Å, 9 Mn at 2.66–2.96 Å, 3 In at 2.81–3.06 Å
   In: 1 C at 2.35 Å, 10 Mn at 2.76–3.06 Å, 2 In at 2.90 Å
   C: 5 Mn at 1.95–2.01 Å, 1 In at 2.35 Å

---

Crystal structures of Mn3N4 (±5 kJ/mol)

1) P6_3/m, 73.5 Å³ per formula unit, relative energy 12.4 kJ/mol; a = 7.749 Å, c = 2.827 Å
   Mn (0.671, 0.137, 0.250): 6 N at 1.89–2.09 Å, 4 Mn at 2.67–2.81 Å
   N (0.957, 0.331, 0.250): 4 Mn at 1.89–2.04 Å
   N (0.333, 0.667, 0.250): 6 Mn at 2.09 Å

2) Pnma, 67.0 Å³ per formula unit, relative energy 0.0 kJ/mol; a = 9.918 Å, b = 5.734 Å, c = 4.714 Å
   Mn (0.500, 0.000, 0.500): 6 N at 1.95–2.01 Å, 2 Mn at 2.58 Å
   Mn (0.763, 0.250, 0.508): 6 N at 1.97–2.06 Å, 1 Mn at 2.63 Å
   Mn (0.590, 0.250, 0.085): 4 N at 1.78–1.79 Å, 3 Mn at 2.58–2.63 Å
   N (0.589, 0.250, 0.708): 4 Mn at 1.78–1.97 Å
   N (0.926, 0.250, 0.253): 4 Mn at 1.79–2.02 Å
   N (0.667, 0.007, 0.258): 4 Mn at 1.79–2.06 Å

---

Crystal structures of Mn3NbF6 (±7 meV/atom)

A) P1, 127.7 Å³ per formula unit, relative energy 0 meV/atom; a = 4.889 Å, b = 5.205 Å, c = 6.089 Å, α = 113.6 °, β = 113.0 °, γ = 91.3 °
   Mn: 5 F at 2.05–2.48 Å, 0 to 1 Nb at 2.87 Å
   Nb: 5 F at 2.09–2.17 Å, 1 Mn at 2.87 Å
   F: 0 to 1 Nb at 2.09–2.17 Å, 2 to 3 Mn at 2.05–2.48 Å

B) P1, 142.1 Å³ per formula unit, relative energy 88 meV/atom; a = 3.638 Å, b = 5.982 Å, c = 6.684 Å, α = 86.8 °, β = 84.5 °, γ = 79.1 °
   Mn: 3 to 5 F at 2.04–2.43 Å
   Nb: 8 F at 2.14–2.20 Å
   F: 1 to 3 Mn at 2.04–2.43 Å, 1 to 2 Nb at 2.14–2.20 Å